## Crystal structures (computed, from a machine-learned potential, ±0.05 eV/atom)

MgCo2As2S2
Space group Pm (No. 6), 7 atoms in the conventional cell
Cell: a = 5.072 Å, b = 3.312 Å, c = 6.909 Å, β = 104.86 °
Mg ×1 at 0.5673 0.0000 0.8551; neighbours 3 S at 2.39–2.53 Å, 2 As at 2.54–2.60 Å
Co ×1 at 0.7389 0.0000 0.4709; neighbours 3 S at 2.21–2.36 Å, 3 As at 2.36 Å
Co ×1 at 0.1473 0.5000 0.0548; neighbours 2 S at 2.27 Å, 3 As at 2.40 Å
As ×1 at 0.0013 0.5000 0.3604; neighbours 3 Co at 2.37–2.41 Å, 1 S at 2.44 Å
As ×1 at 0.0398 0.0000 0.7942; neighbours 3 Co at 2.36–2.40 Å, 2 Mg at 2.54–2.60 Å
S ×1 at 0.4533 0.0000 0.1697; neighbours 3 Co at 2.21–2.27 Å, 1 Mg at 2.39 Å
S ×1 at 0.4688 0.5000 0.5684; neighbours 2 Co at 2.36 Å, 1 As at 2.44 Å, 2 Mg at 2.53 Å
Volume 112.2 Å³ per formula unit, formation energy -0.402 eV/atom

Mn2CoAs
Space group F-43m (No. 216), 16 atoms in the conventional cell
Cell: a = 5.771 Å
Mn ×4 at 0.0000 0.0000 0.0000; neighbours 4 Mn at 2.50 Å, 4 As at 2.50 Å, 6 Co at 2.89 Å
Mn ×4 at 0.2500 0.7500 0.2500; neighbours 4 Co at 2.50 Å, 4 Mn at 2.50 Å, 6 As at 2.89 Å
Co ×4 at 0.0000 0.0000 0.5000; neighbours 4 As at 2.50 Å, 10 Mn at 2.50–2.89 Å
As ×4 at 0.7500 0.2500 0.7500; neighbours 4 Co at 2.50 Å, 10 Mn at 2.50–2.89 Å
Volume 48.1 Å³ per formula unit, formation energy -0.111 eV/atom
Same arrangement of atoms: Li2PtSn, Mn2RuGe, Mn2NiSb, Li2AuTl

MnCoAs
Space group Pnma (No. 62), 12 atoms in the conventional cell
Cell: a = 6.213 Å, b = 3.641 Å, c = 6.970 Å
Mn ×4 at 0.5282 0.2500 0.3277; neighbours 5 As at 2.54–2.64 Å, 6 Co at 2.79–2.92 Å, 6 Mn at 3.03–3.64 Å
Co ×4 at 0.6406 0.2500 0.9359; neighbours 4 As at 2.30–2.37 Å, 2 Co at 2.68 Å, 6 Mn at 2.79–2.92 Å
As ×4 at 0.7652 0.2500 0.6252; neighbours 4 Co at 2.30–2.37 Å, 5 Mn at 2.54–2.64 Å
Volume 39.4 Å³ per formula unit, formation energy -0.390 eV/atom

Mn3CoRh2As3
Space group Amm2 (No. 38), 18 atoms in the conventional cell
Cell: a = 3.681 Å, b = 11.115 Å, c = 6.285 Å
Mn ×2 at 0.0000 0.0000 0.4103; neighbours 5 As at 2.66–2.71 Å, 2 Co at 2.79 Å, 4 Rh at 2.92 Å, 6 Mn at 3.33–3.68 Å
Mn ×4 at 0.0000 0.7075 0.2978; neighbours 5 As at 2.57–2.69 Å, 4 Rh at 2.82–2.91 Å, 2 Co at 2.97 Å, 6 Mn at 3.28–3.68 Å
Co ×2 at 0.5000 0.5000 0.2433; neighbours 4 As at 2.33–2.36 Å, 6 Mn at 2.79–2.97 Å, 2 Rh at 2.79 Å
As ×4 at 0.5000 0.8370 0.5094; neighbours 1 Co at 2.33 Å, 2 Rh at 2.44 Å, 6 Mn at 2.63–2.69 Å
As ×2 at 0.0000 0.0000 0.9790; neighbours 2 Co at 2.36 Å, 4 Rh at 2.50 Å, 3 Mn at 2.57–2.71 Å
Rh ×4 at 0.5000 0.8734 0.1264; neighbours 4 As at 2.44–2.50 Å, 1 Co at 2.79 Å, 1 Rh at 2.82 Å, 6 Mn at 2.82–2.92 Å
Volume 128.6 Å³ per formula unit, formation energy -0.457 eV/atom

Mn2CoRhAs2
Space group Pm (No. 6), 18 atoms in the conventional cell
Cell: a = 6.250 Å, b = 3.667 Å, c = 10.995 Å, β = 90.52 °
Mn ×1 at 0.5906 0.5000 0.0027; neighbours 5 As at 2.65–2.71 Å, 2 Co at 2.76 Å, 4 Rh at 2.90–2.93 Å, 6 Mn at 3.28–3.67 Å
Mn ×1 at 0.0868 0.5000 0.4995; neighbours 5 As at 2.59–2.63 Å, 4 Co at 2.79–2.92 Å, 2 Rh at 2.89 Å, 6 Mn at 3.25–3.67 Å
Mn ×1 at 0.2074 0.5000 0.2122; neighbours 5 As at 2.58–2.65 Å, 4 Co at 2.74–2.96 Å, 2 Rh at 2.91 Å, 6 Mn at 3.24–3.67 Å
Mn ×1 at 0.6979 0.5000 0.7026; neighbours 5 As at 2.62–2.69 Å, 4 Rh at 2.84–2.87 Å, 2 Co at 2.94 Å, 6 Mn at 3.26–3.67 Å
Mn ×1 at 0.7068 0.5000 0.2938; neighbours 5 As at 2.51–2.64 Å, 2 Rh at 2.79 Å, 4 Co at 2.90–2.92 Å, 6 Mn at 3.24–3.67 Å
Mn ×1 at 0.2024 0.5000 0.7918; neighbours 5 As at 2.57–2.68 Å, 4 Rh at 2.81–2.90 Å, 2 Co at 2.98 Å, 6 Mn at 3.26–3.67 Å
Co ×1 at 0.2608 0.0000 0.0031; neighbours 4 As at 2.33–2.36 Å, 6 Mn at 2.76–2.98 Å, 2 Rh at 2.79 Å
Co ×1 at 0.7513 0.0000 0.4964; neighbours 4 As at 2.33–2.39 Å, 1 Co at 2.72 Å, 1 Rh at 2.77 Å, 6 Mn at 2.79–2.94 Å
Co ×1 at 0.3718 0.0000 0.3727; neighbours 4 As at 2.34–2.39 Å, 1 Co at 2.72 Å, 6 Mn at 2.74–2.92 Å, 1 Rh at 2.76 Å
As ×1 at 0.0011 0.0000 0.3395; neighbours 2 Co at 2.34 Å, 1 Rh at 2.44 Å, 6 Mn at 2.59–2.65 Å
As ×1 at 0.4906 0.0000 0.8371; neighbours 1 Co at 2.33 Å, 2 Rh at 2.43–2.45 Å, 6 Mn at 2.62–2.69 Å
As ×1 at 0.4923 0.0000 0.1712; neighbours 2 Co at 2.34 Å, 1 Rh at 2.44 Å, 6 Mn at 2.60–2.68 Å
As ×1 at 0.9883 0.0000 0.6608; neighbours 1 Co at 2.33 Å, 2 Rh at 2.44 Å, 6 Mn at 2.62–2.68 Å
As ×1 at 0.0238 0.5000 0.0014; neighbours 2 Co at 2.36 Å, 4 Rh at 2.49 Å, 3 Mn at 2.57–2.71 Å
As ×1 at 0.5061 0.5000 0.4899; neighbours 4 Co at 2.39 Å, 2 Rh at 2.50 Å, 3 Mn at 2.51–2.62 Å
Rh ×1 at 0.8745 0.0000 0.8727; neighbours 4 As at 2.43–2.49 Å, 1 Co at 2.80 Å, 1 Rh at 2.81 Å, 6 Mn at 2.84–2.93 Å
Rh ×1 at 0.8754 0.0000 0.1286; neighbours 4 As at 2.44–2.49 Å, 1 Co at 2.79 Å, 6 Mn at 2.79–2.91 Å, 1 Rh at 2.81 Å
Rh ×1 at 0.3720 0.0000 0.6241; neighbours 4 As at 2.44–2.50 Å, 2 Co at 2.76 Å, 6 Mn at 2.81–2.89 Å
Volume 84.0 Å³ per formula unit, formation energy -0.435 eV/atom

Mn3Co2RhAs3
Space group Amm2 (No. 38), 18 atoms in the conventional cell
Cell: a = 3.654 Å, b = 10.708 Å, c = 6.311 Å
Mn ×2 at 0.0000 0.5000 0.9136; neighbours 5 As at 2.50–2.63 Å, 2 Rh at 2.79 Å, 4 Co at 2.91 Å, 6 Mn at 3.24–3.65 Å
Mn ×4 at 0.0000 0.7051 0.2905; neighbours 5 As at 2.59–2.65 Å, 4 Co at 2.76–2.93 Å, 2 Rh at 2.87 Å, 6 Mn at 3.24–3.65 Å
Co ×4 at 0.5000 0.3724 0.6285; neighbours 4 As at 2.33–2.39 Å, 1 Co at 2.73 Å, 6 Mn at 2.76–2.93 Å, 1 Rh at 2.76 Å
As ×2 at 0.0000 0.5000 0.5177; neighbours 4 Co at 2.39 Å, 2 Rh at 2.50 Å, 3 Mn at 2.50–2.62 Å
As ×4 at 0.5000 0.3296 0.9914; neighbours 2 Co at 2.33 Å, 1 Rh at 2.44 Å, 6 Mn at 2.59–2.65 Å
Rh ×2 at 0.5000 0.5000 0.2479; neighbours 4 As at 2.44–2.50 Å, 2 Co at 2.76 Å, 6 Mn at 2.79–2.87 Å
Volume 123.4 Å³ per formula unit, formation energy -0.415 eV/atom


## Crystal structure (±1.2 kcal/mol per atom)

### NbCoAs
Space group Pnma (No. 62), 12 atoms in the conventional cell
Cell: a = 6.259 Å, b = 3.727 Å, c = 7.149 Å
Nb ×4 at 0.0256 0.2500 0.6714; neighbours 5 As at 2.63–2.68 Å, 6 Co at 2.87–2.90 Å, 6 Nb at 3.10–3.73 Å
Co ×4 at 0.1485 0.2500 0.0629; neighbours 4 As at 2.34–2.38 Å, 2 Co at 2.78 Å, 6 Nb at 2.87–2.90 Å
As ×4 at 0.2766 0.2500 0.3770; neighbours 4 Co at 2.34–2.38 Å, 5 Nb at 2.63–2.68 Å
Volume 41.7 Å³ per formula unit, formation energy -44 kcal/mol